## Relaxed crystal structures (calculated, ±0.03 eV per atom)

CaB2O9
Space group P-1 (No. 2), 24 atoms in the conventional cell
Cell: a = 6.249 Å, b = 6.354 Å, c = 7.974 Å, α = 84.17 °, β = 67.27 °, γ = 75.02 °
Ca ×2 at 0.9432 0.2227 0.8033; neighbours 9 O at 2.32–2.61 Å
B ×2 at 0.5787 0.6037 0.1663; neighbours 4 O at 1.41–1.45 Å
B ×2 at 0.9190 0.3405 0.2271; neighbours 4 O at 1.40–1.47 Å
O ×2 at 0.1750 0.8526 0.7393; neighbours 1 B at 1.45 Å, 1 O at 1.55 Å, 1 Ca at 2.41 Å
O ×2 at 0.0361 0.1736 0.0833; neighbours 1 B at 1.47 Å, 1 O at 1.55 Å, 2 Ca at 2.49–2.58 Å
O ×2 at 0.0442 0.3907 0.3318; neighbours 1 B at 1.45 Å, 1 O at 1.50 Å, 1 Ca at 2.59 Å
O ×2 at 0.7936 0.5492 0.1976; neighbours 2 B at 1.40 Å, 1 Ca at 2.45 Å
O ×2 at 0.6060 0.4665 0.0217; neighbours 1 O at 1.45 Å, 1 B at 1.45 Å, 1 Ca at 2.43 Å
O ×2 at 0.3512 0.6620 0.3184; neighbours 1 B at 1.45 Å, 1 O at 1.55 Å, 1 Ca at 2.32 Å
O ×2 at 0.5487 0.1726 0.8305; neighbours 1 B at 1.44 Å, 1 O at 1.55 Å, 1 Ca at 2.49 Å
O ×2 at 0.7352 0.8372 0.5264; neighbours 1 O at 1.25 Å, 1 Ca at 2.61 Å
O ×2 at 0.7365 0.7837 0.6814; neighbours 2 O at 1.25–1.50 Å
Volume 141.0 Å³ per formula unit, formation energy -16.91 eV per formula unit

Na9Ca11NbS18O72
Space group P1 (No. 1), 111 atoms in the conventional cell
Cell: a = 8.869 Å, b = 8.883 Å, c = 22.477 Å, α = 90.07 °, β = 90.48 °, γ = 118.48 °
Na: neighbours 6 to 8 O at 2.28–3.05 Å
Ca: neighbours 6 to 8 O at 2.20–3.03 Å
Nb: neighbours 6 O at 1.94–1.97 Å
S: neighbours 4 O at 1.43–1.56 Å
O: neighbours 1 S at 1.43–1.56 Å, 0 to 2 Na at 2.28–3.05 Å, 0 to 2 Ca at 2.20–3.03 Å, 0 to 1 Nb at 1.94–1.97 Å
Volume 1556.4 Å³ per formula unit, formation energy -251.52 eV per formula unit

Gd2W2O9
Space group P-1 (No. 2), 26 atoms in the conventional cell
Cell: a = 6.717 Å, b = 7.027 Å, c = 7.275 Å, α = 70.81 °, β = 84.86 °, γ = 82.91 °
Gd ×2 at 0.1478 0.2632 0.1579; neighbours 9 O at 2.34–2.55 Å
Gd ×2 at 0.6175 0.2795 0.3868; neighbours 10 O at 2.41–3.26 Å
W ×2 at 0.2762 0.7351 0.0559; neighbours 6 O at 1.79–2.18 Å
W ×2 at 0.8417 0.7918 0.3618; neighbours 5 O at 1.80–1.92 Å
O ×2 at 0.4957 0.2377 0.0937; neighbours 1 W at 1.79 Å, 2 Gd at 2.34–2.47 Å
O ×2 at 0.8516 0.0670 0.2143; neighbours 2 W at 1.88–2.18 Å, 2 Gd at 2.49–2.56 Å
O ×2 at 0.8140 0.4293 0.0899; neighbours 1 W at 1.98 Å, 3 Gd at 2.34–2.42 Å
O ×2 at 0.3293 0.5072 0.2536; neighbours 1 W at 1.79 Å, 2 Gd at 2.41–2.52 Å
O ×2 at 0.9690 0.7375 0.1415; neighbours 2 W at 1.88–2.10 Å, 1 Gd at 2.38 Å
O ×2 at 0.2667 0.9342 0.1600; neighbours 1 W at 1.79 Å, 2 Gd at 2.35–3.26 Å
O ×2 at 0.3163 0.0917 0.4608; neighbours 1 W at 1.92 Å, 3 Gd at 2.44–2.48 Å
O ×2 at 0.6386 0.6425 0.3710; neighbours 1 W at 1.80 Å, 2 Gd at 2.49–2.54 Å
O ×2 at 0.9631 0.3030 0.4676; neighbours 1 W at 1.80 Å, 2 Gd at 2.48–2.55 Å
Volume 160.7 Å³ per formula unit, formation energy -38.22 eV per formula unit

MgFe6O6F6
Space group P2/m (No. 10), 19 atoms in the conventional cell
Cell: a = 5.109 Å, b = 3.002 Å, c = 14.341 Å, β = 97.68 °
Mg ×1 at 0.5000 0.5000 0.5000; neighbours 4 F at 1.98 Å, 2 O at 2.02 Å
Fe ×1 at 0.0000 0.5000 0.0000; neighbours 4 O at 1.97 Å, 2 F at 2.14 Å
Fe ×2 at 0.1140 0.5000 0.2919; neighbours 2 O at 1.85–1.94 Å, 2 F at 2.03 Å
Fe ×2 at 0.4973 0.0000 0.1540; neighbours 3 O at 1.87–1.92 Å, 3 F at 2.10–2.14 Å
Fe ×1 at 0.0000 0.0000 0.5000; neighbours 4 O at 1.99 Å, 2 F at 2.02 Å
O ×2 at 0.8032 0.0000 0.9357; neighbours 3 Fe at 1.87–1.97 Å
O ×2 at 0.5990 0.5000 0.7746; neighbours 3 Fe at 1.85–1.92 Å
O ×2 at 0.1327 0.5000 0.4276; neighbours 3 Fe at 1.94–1.99 Å, 1 Mg at 2.02 Å
F ×2 at 0.8625 0.0000 0.2459; neighbours 3 Fe at 2.03–2.14 Å
F ×2 at 0.3698 0.0000 0.5713; neighbours 2 Mg at 1.98 Å, 1 Fe at 2.02 Å
F ×2 at 0.7057 0.5000 0.0933; neighbours 3 Fe at 2.10–2.14 Å
Volume 218.0 Å³ per formula unit, formation energy -40.86 eV per formula unit

ReO2F3
Space group P2_1/c (No. 14), 24 atoms in the conventional cell
Cell: a = 5.420 Å, b = 4.894 Å, c = 12.396 Å, β = 98.58 °
Re ×4; neighbours 2 O at 1.67 Å, 4 F at 1.83–2.11 Å
O ×4; neighbours 1 Re at 1.67 Å
O ×4; neighbours 1 Re at 1.68 Å
F ×4; neighbours 1 Re at 1.83 Å
F ×4; neighbours 2 Re at 2.11 Å
F ×4; neighbours 1 Re at 1.85 Å
Volume 81.3 Å³ per formula unit, formation energy -11.77 eV per formula unit

---

Y2Bi2O7
Space group Cm (No. 8), 44 atoms in the conventional cell
Cell: a = 13.023 Å, b = 7.753 Å, c = 7.373 Å, β = 124.29 °
Y ×2; neighbours 8 O at 2.15–2.68 Å
Y ×4; neighbours 8 O at 2.18–2.72 Å
Y ×2; neighbours 8 O at 2.14–2.82 Å
Bi ×4; neighbours 6 O at 2.07–2.08 Å
Bi ×2; neighbours 6 O at 2.18–2.42 Å
Bi ×2; neighbours 6 O at 2.18–2.45 Å
O ×4; neighbours 2 Bi at 2.07–2.39 Å, 2 Y at 2.34–2.45 Å
O ×4; neighbours 2 Bi at 2.07–2.26 Å, 2 Y at 2.46–2.68 Å
O ×2; neighbours 2 Bi at 2.08 Å, 2 Y at 2.66–2.82 Å
O ×2; neighbours 2 Y at 2.18 Å, 2 Bi at 2.42–2.45 Å
O ×2; neighbours 4 Y at 2.14–2.42 Å
O ×4; neighbours 2 Bi at 2.08–2.37 Å, 2 Y at 2.35–2.44 Å
O ×4; neighbours 2 Bi at 2.07–2.23 Å, 2 Y at 2.45–2.72 Å
O ×2; neighbours 2 Bi at 2.08 Å, 2 Y at 2.56–2.68 Å
O ×2; neighbours 2 Bi at 2.18 Å, 2 Y at 2.58 Å
O ×2; neighbours 4 Y at 2.29–2.45 Å
Volume 153.7 Å³ per formula unit, formation energy -25.73 eV per formula unit